## Relaxed crystal structures (calculated, ±5 kJ/mol per atom)

### NbCrFe
Space group Amm2 (No. 38), 24 atoms in the conventional cell
Cell: a = 7.908 Å, b = 4.856 Å, c = 8.513 Å
Nb ×4 at 0.3098 0.0000 0.6659; neighbours 5 Fe at 2.81–2.86 Å, 7 Cr at 2.85–2.90 Å, 4 Nb at 2.98–3.01 Å
Nb ×4 at 0.1868 0.5000 0.8347; neighbours 5 Cr at 2.83–2.88 Å, 7 Fe at 2.84–2.87 Å, 4 Nb at 2.96–2.98 Å
Cr ×4 at 0.2476 0.5000 0.5014; neighbours 4 Fe at 2.42–2.46 Å, 2 Cr at 2.47 Å, 6 Nb at 2.85–2.90 Å
Cr ×4 at 0.5000 0.2550 0.9134; neighbours 4 Cr at 2.38–2.48 Å, 2 Fe at 2.39–2.51 Å, 6 Nb at 2.83–2.88 Å
Fe ×2 at 0.5000 0.5000 0.6702; neighbours 6 Cr at 2.39–2.51 Å, 6 Nb at 2.85 Å
Fe ×4 at 0.0000 0.2451 0.5848; neighbours 4 Fe at 2.38–2.50 Å, 2 Cr at 2.42 Å, 6 Nb at 2.81–2.87 Å
Fe ×2 at 0.0000 0.0000 0.8290; neighbours 4 Fe at 2.40–2.50 Å, 2 Cr at 2.45 Å, 6 Nb at 2.82–2.84 Å
Volume 40.9 Å³ per formula unit, formation energy -16 kJ/mol

### Li12CrFe3C4P4O28
Space group Pm (No. 6), 52 atoms in the conventional cell
Cell: a = 8.485 Å, b = 6.325 Å, c = 9.820 Å, β = 96.54 °
Li ×1 at 0.8901 0.5000 0.3969; neighbours 4 O at 1.81–2.08 Å
Li ×1 at 0.8952 0.5000 0.9070; neighbours 4 O at 1.85–2.09 Å
Li ×2 at 0.7283 0.7357 0.1354; neighbours 5 O at 2.06–2.19 Å
Li ×2 at 0.7313 0.7317 0.6381; neighbours 5 O at 2.10–2.19 Å
Li ×2 at 0.2687 0.2295 0.3626; neighbours 5 O at 2.08–2.21 Å
Li ×2 at 0.2725 0.2341 0.8626; neighbours 5 O at 2.12–2.16 Å
Li ×1 at 0.1044 0.0000 0.0977; neighbours 4 O at 1.85–2.10 Å
Li ×1 at 0.1041 0.0000 0.5979; neighbours 4 O at 1.86–2.10 Å
Cr ×1 at 0.3310 0.5000 0.6014; neighbours 6 O at 2.00–2.41 Å
Fe ×1 at 0.6681 0.0000 0.3945; neighbours 6 O at 2.00–2.29 Å
Fe ×1 at 0.6694 0.0000 0.8946; neighbours 6 O at 2.00–2.29 Å
Fe ×1 at 0.3311 0.5000 0.1045; neighbours 6 O at 2.00–2.26 Å
P ×1 at 0.5894 0.5000 0.3661; neighbours 4 O at 1.52–1.54 Å
P ×1 at 0.5945 0.5000 0.8678; neighbours 4 O at 1.52–1.55 Å
P ×1 at 0.4088 0.0000 0.1347; neighbours 4 O at 1.51–1.54 Å
P ×1 at 0.4099 0.0000 0.6341; neighbours 4 O at 1.51–1.54 Å
C ×1 at 0.9605 0.0000 0.3327; neighbours 3 O at 1.27–1.30 Å
C ×1 at 0.9618 0.0000 0.8328; neighbours 3 O at 1.27–1.30 Å
C ×1 at 0.0397 0.5000 0.1668; neighbours 3 O at 1.28–1.30 Å
C ×1 at 0.0363 0.5000 0.6654; neighbours 3 O at 1.27–1.30 Å
O ×1 at 0.9358 0.0000 0.4582; neighbours 1 C at 1.27 Å, 1 Li at 1.86 Å, 1 Fe at 2.29 Å
O ×1 at 0.8981 0.5000 0.2009; neighbours 1 C at 1.28 Å, 3 Li at 1.93–2.12 Å
O ×1 at 0.9372 0.0000 0.9584; neighbours 1 C at 1.27 Å, 1 Li at 1.85 Å, 1 Fe at 2.29 Å
O ×1 at 0.8378 0.0000 0.2412; neighbours 1 C at 1.30 Å, 2 Li at 2.13 Å, 1 Fe at 2.20 Å
O ×1 at 0.9015 0.5000 0.7123; neighbours 1 C at 1.28 Å, 3 Li at 1.92–2.13 Å
O ×1 at 0.8385 0.0000 0.7417; neighbours 1 C at 1.30 Å, 2 Li at 2.13 Å, 1 Fe at 2.19 Å
O ×2 at 0.6937 0.6883 0.4202; neighbours 1 P at 1.54 Å, 1 Fe at 2.00 Å, 2 Li at 2.08–2.14 Å
O ×2 at 0.6963 0.6888 0.9261; neighbours 1 P at 1.55 Å, 1 Fe at 2.00 Å, 2 Li at 2.06–2.09 Å
O ×1 at 0.5715 0.0000 0.0855; neighbours 1 P at 1.51 Å, 1 Fe at 2.14 Å, 2 Li at 2.16 Å
O ×1 at 0.5686 0.5000 0.2082; neighbours 1 P at 1.54 Å, 1 Fe at 2.15 Å, 2 Li at 2.19 Å
O ×1 at 0.5725 0.0000 0.5847; neighbours 1 P at 1.51 Å, 1 Fe at 2.12 Å, 2 Li at 2.19 Å
O ×1 at 0.5838 0.5000 0.7108; neighbours 1 P at 1.53 Å, 2 Li at 2.10 Å, 1 Cr at 2.29 Å
O ×1 at 0.4272 0.0000 0.2930; neighbours 1 P at 1.54 Å, 2 Li at 2.14 Å, 1 Fe at 2.17 Å
O ×1 at 0.4274 0.5000 0.4179; neighbours 1 P at 1.52 Å, 1 Cr at 2.06 Å, 2 Li at 2.21 Å
O ×1 at 0.4291 0.0000 0.7924; neighbours 1 P at 1.54 Å, 2 Li at 2.15 Å, 1 Fe at 2.17 Å
O ×1 at 0.4289 0.5000 0.9125; neighbours 1 P at 1.52 Å, 1 Fe at 2.14 Å, 2 Li at 2.16 Å
O ×2 at 0.3046 0.8117 0.0796; neighbours 1 P at 1.54 Å, 1 Fe at 2.00 Å, 2 Li at 2.10–2.14 Å
O ×2 at 0.3050 0.1875 0.5788; neighbours 1 P at 1.54 Å, 1 Cr at 2.00 Å, 2 Li at 2.10–2.13 Å
O ×1 at 0.1616 0.5000 0.2591; neighbours 1 C at 1.30 Å, 2 Li at 2.14 Å, 1 Fe at 2.21 Å
O ×1 at 0.1014 0.0000 0.2965; neighbours 1 C at 1.29 Å, 3 Li at 1.96–2.08 Å
O ×1 at 0.1673 0.5000 0.7489; neighbours 1 C at 1.30 Å, 1 Cr at 2.12 Å, 2 Li at 2.16 Å
O ×1 at 0.0664 0.5000 0.0415; neighbours 1 C at 1.28 Å, 1 Li at 1.85 Å, 1 Fe at 2.26 Å
O ×1 at 0.1024 0.0000 0.7964; neighbours 1 C at 1.28 Å, 3 Li at 1.95–2.12 Å
O ×1 at 0.0480 0.5000 0.5380; neighbours 1 C at 1.27 Å, 1 Li at 1.81 Å, 1 Cr at 2.41 Å
Volume 523.7 Å³ per formula unit, formation energy -11222 kJ/mol

### MoW3Te4Se4
Space group P3m1 (No. 156), 12 atoms in the conventional cell
Cell: a = 3.389 Å, c = 35.707 Å
Te ×1 at 0.6667 0.3333 0.7067; neighbours 3 W at 2.69 Å
Te ×1 at 0.0000 0.0000 0.0450; neighbours 3 Mo at 2.69 Å
Te ×1 at 0.0000 0.0000 0.1485; neighbours 3 Mo at 2.69 Å
Te ×1 at 0.6667 0.3333 0.6028; neighbours 3 W at 2.70 Å
Mo ×1 at 0.6667 0.3333 0.0967; neighbours 6 Te at 2.69 Å, 6 Mo at 3.39 Å
W ×1 at 0.6667 0.3333 0.4652; neighbours 6 Se at 2.55 Å
W ×1 at 0.0000 0.0000 0.2862; neighbours 6 Se at 2.55 Å
W ×1 at 0.0000 0.0000 0.6548; neighbours 6 Te at 2.69 Å, 6 W at 3.39 Å
Se ×1 at 0.6667 0.3333 0.3319; neighbours 3 W at 2.55 Å
Se ×1 at 0.0000 0.0000 0.4195; neighbours 3 W at 2.55 Å
Se ×1 at 0.0000 0.0000 0.5110; neighbours 3 W at 2.55 Å
Se ×1 at 0.6667 0.3333 0.2404; neighbours 3 W at 2.55 Å
Volume 355.2 Å³ per formula unit, formation energy -441 kJ/mol

### KPrGdFeO6
Space group F-43m (No. 216), 40 atoms in the conventional cell
Cell: a = 8.021 Å
K ×4 at 0.0000 0.0000 0.5000; neighbours 12 O at 2.84 Å
Pr ×4 at 0.5000 0.0000 0.5000; neighbours 12 O at 2.84 Å
Gd ×4 at 0.7500 0.2500 0.7500; neighbours 6 O at 2.18 Å
Fe ×4 at 0.2500 0.2500 0.7500; neighbours 6 O at 1.83 Å
O ×24 at 0.4786 0.2500 0.7500; neighbours 1 Fe at 1.83 Å, 1 Gd at 2.18 Å, 2 Pr at 2.84 Å, 2 K at 2.84 Å
Volume 129.0 Å³ per formula unit, formation energy -2344 kJ/mol

### Cr5S8
Space group P-1 (No. 2), 39 atoms in the conventional cell
Cell: a = 8.739 Å, b = 8.741 Å, c = 10.264 Å, α = 66.98 °, β = 66.89 °, γ = 85.31 °
Cr ×2 at 0.2506 0.2558 0.9960; neighbours 6 S at 2.35–2.41 Å
Cr ×2 at 0.7419 0.7426 0.3399; neighbours 6 S at 2.34–2.41 Å
Cr ×1 at 0.5000 0.0000 0.5000; neighbours 6 S at 2.38 Å
Cr ×2 at 0.2489 0.7540 0.0003; neighbours 6 S at 2.37–2.39 Å
Cr ×2 at 0.2606 0.2711 0.3249; neighbours 6 S at 2.32–2.46 Å
Cr ×2 at 0.9803 0.4892 0.1747; neighbours 6 S at 2.33–2.46 Å
Cr ×1 at 0.0000 0.5000 0.5000; neighbours 6 S at 2.38 Å
Cr ×2 at 0.4835 0.9848 0.1823; neighbours 6 S at 2.32–2.47 Å
Cr ×1 at 0.0000 0.0000 0.5000; neighbours 6 S at 2.37–2.40 Å
S ×2 at 0.7001 0.5443 0.2526; neighbours 3 Cr at 2.33–2.35 Å
S ×2 at 0.5415 0.2114 0.5775; neighbours 3 Cr at 2.32–2.38 Å
S ×2 at 0.2214 0.0475 0.9104; neighbours 4 Cr at 2.38–2.41 Å
S ×2 at 0.4572 0.7973 0.7509; neighbours 4 Cr at 2.38–2.41 Å
S ×2 at 0.2134 0.0527 0.5728; neighbours 4 Cr at 2.38–2.41 Å
S ×2 at 0.0392 0.7079 0.9236; neighbours 4 Cr at 2.36–2.41 Å
S ×2 at 0.2052 0.0530 0.2502; neighbours 4 Cr at 2.35–2.46 Å
S ×2 at 0.0380 0.7094 0.5818; neighbours 4 Cr at 2.37–2.42 Å
S ×2 at 0.7174 0.5362 0.9190; neighbours 4 Cr at 2.35–2.46 Å
S ×2 at 0.9646 0.3001 0.7495; neighbours 4 Cr at 2.38–2.41 Å
S ×2 at 0.7089 0.5365 0.5805; neighbours 3 Cr at 2.32–2.38 Å
S ×2 at 0.5390 0.2044 0.9244; neighbours 4 Cr at 2.37–2.47 Å
Volume 220.4 Å³ per formula unit, formation energy -1053 kJ/mol

### Re2Te4Cl22O
Space group P2_1/c (No. 14), 58 atoms in the conventional cell
Cell: a = 11.186 Å, b = 9.116 Å, c = 17.796 Å, β = 117.57 °
Re ×4 at 0.9910 0.1546 0.0660; neighbours 1 O at 1.87 Å, 5 Cl at 2.31–2.40 Å
Te ×4 at 0.7579 0.1661 0.8114; neighbours 4 Cl at 2.28–2.80 Å
Te ×4 at 0.7379 0.8075 0.0206; neighbours 4 Cl at 2.29–2.84 Å
Cl ×4 at 0.9603 0.3220 0.9562; neighbours 1 Re at 2.37 Å
Cl ×4 at 0.2314 0.1856 0.1292; neighbours 1 Re at 2.40 Å, 1 Te at 2.84 Å
Cl ×4 at 0.7538 0.1258 0.0085; neighbours 1 Re at 2.38 Å
Cl ×4 at 0.9847 0.3486 0.1480; neighbours 1 Re at 2.31 Å
Cl ×4 at 0.0171 0.9882 0.1766; neighbours 1 Re at 2.39 Å, 1 Te at 2.80 Å
Cl ×4 at 0.6330 0.0430 0.6850; neighbours 1 Te at 2.32 Å
Cl ×4 at 0.8197 0.3449 0.7467; neighbours 1 Te at 2.28 Å
Cl ×4 at 0.5732 0.2985 0.8016; neighbours 1 Te at 2.33 Å
Cl ×4 at 0.5184 0.8641 0.9288; neighbours 1 Te at 2.29 Å
Cl ×4 at 0.7014 0.8168 0.1388; neighbours 1 Te at 2.32 Å
Cl ×4 at 0.7016 0.5576 0.0031; neighbours 1 Te at 2.31 Å
O ×2 at 0.0000 0.0000 0.0000; neighbours 2 Re at 1.87 Å
Volume 804.3 Å³ per formula unit, formation energy -2018 kJ/mol